## Relaxed crystal structure (calculated, ±5 kJ/mol per atom)

### Pr6Fe13Pb
Space group I4/mcm (No. 140), 80 atoms in the conventional cell
Cell: a = 8.055 Å, c = 23.350 Å
Pr ×16 at 0.3374 0.8374 0.1863; neighbours 4 Fe at 2.98–3.33 Å, 2 Pb at 3.36 Å, 10 Pr at 3.55–4.27 Å
Pr ×8 at 0.0000 0.0000 0.3937; neighbours 12 Fe at 3.04–3.25 Å, 1 Pb at 3.36 Å, 5 Pr at 3.55–4.96 Å
Fe ×16 at 0.6781 0.1781 0.0589; neighbours 9 Fe at 2.45–2.75 Å, 3 Pr at 2.98–3.16 Å
Fe ×16 at 0.4332 0.2915 0.0000; neighbours 11 Fe at 2.41–3.53 Å, 2 Pr at 3.04 Å
Fe ×16 at 0.8856 0.6144 0.4060; neighbours 7 Fe at 2.50–2.65 Å, 5 Pr at 3.13–3.33 Å
Fe ×4 at 0.0000 0.5000 0.0000; neighbours 12 Fe at 2.41–2.55 Å
Pb ×4 at 0.0000 0.0000 0.2500; neighbours 10 Pr at 3.36 Å
Volume 378.8 Å³ per formula unit, formation energy -180 kJ/mol
Same arrangement of atoms: Nd6Fe13Al, Nd6Fe13Ge, Nd6Fe13In, Pr6Fe13Sb